# Lowest-energy products of mixtures of solids, 0 K (computed)

PdTe + Ca ⟶ Pd + CaTe   -3.01 ± 0.12 eV
TaF5 + YbF3: no products of lower energy found
Sb2O3 + PuO2: no products of lower energy found
3 ThI4 + 4 Ac ⟶ 3 Th + 4 AcI3   -5.74 ± 0.4 eV
CrBr3 + NbBr5: no products of lower energy found
3 GeSe2 + 4 Al ⟶ 3 Ge + 2 Al2Se3   -7.63 ± 0.5 eV
2 PCl3 + 3 Mn ⟶ 2 P + 3 MnCl2   -8.75 ± 0.2 eV
As2S3 + CaS: no products of lower energy found

3 CeF4 + Mo -> 3 CeF3 + MoF3   −81 ± 7 kcal/mol
ZnSe + WSe2: no products of lower energy found
OsS2 + HfS2: no products of lower energy found
Sc2S3 + SrS -> SrSc2S4   −8 ± 4 kcal/mol
2 H2O + SrO -> SrH4O3   −20 ± 6 kcal/mol
Nd2O3 + 2 Ho -> 2 Nd + Ho2O3   −19 ± 3 kcal/mol
6 Rh2Se3 + 13 Mo -> 4 MoRh3 + 9 MoSe2   −219 ± 40 kcal/mol
SrCl2 + EuCl2: no products of lower energy found